Crystal structures of Co2S3 (computed, machine-learned potential, ±0.8 kcal/mol)

A) I4_1/amd, 76.7 Å³ per formula unit, energy above the lowest 7.4 kcal/mol; a = 6.620 Å, c = 27.996 Å; origin choice 2
   Co (0.500, 0.750, 0.042): 4 S at 2.18 Å
   Co (0.500, 0.996, 0.167): 6 S at 2.22–2.28 Å
   Co (0.000, 0.000, 0.000): 6 S at 2.25 Å
   S (0.500, 0.979, 0.247): 4 Co at 2.19–2.25 Å
   S (0.769, 0.250, 0.337): 4 Co at 2.18–2.28 Å
   S (0.000, 0.479, 0.080): 3 Co at 2.22–2.25 Å

B) R-3c, 69.7 Å³ per formula unit, energy above the lowest 0.0 kcal/mol; a = 5.681 Å, c = 14.959 Å
   Co (0.000, 0.000, 0.150): 6 S at 2.22–2.28 Å
   S (0.667, 0.636, 0.083): 4 Co at 2.22–2.28 Å


Crystal structures of Co2VP2NO12 (±12 kJ/mol)

A) P1, 211.0 Å³ per formula unit, energy above the lowest 704.5 kJ/mol; a = 6.190 Å, b = 7.086 Å, c = 9.632 Å, α = 87.6 °, β = 88.6 °, γ = 89.6 °
   V: 5 to 6 O at 1.68–1.97 Å
   Co: 6 O at 1.61–2.25 Å
   P: 4 O at 1.50–1.58 Å
   O: 0 to 1 P at 1.50–1.58 Å, 0 to 2 Co at 1.61–2.25 Å, 0 to 1 V at 1.68–1.97 Å
B) P2_1, 232.6 Å³ per formula unit, energy above the lowest 0.0 kJ/mol; a = 6.161 Å, b = 9.876 Å, c = 7.650 Å, β = 91.7 °
   V: 6 O at 1.66–2.09 Å
   Co: 5 to 6 O at 1.76–2.25 Å
   P: 4 O at 1.49–1.61 Å
   N: 2 O at 1.18–1.21 Å
   O: 0 to 1 P at 1.49–1.61 Å, 0 to 2 Co at 1.76–2.25 Å, 0 to 1 N at 1.18–1.21 Å, 0 to 1 V at 1.66–2.09 Å


Crystal structures of Co3Al (±7 meV/atom)

1) Pm-3m, 45.5 Å³ per formula unit, energy above the lowest 14 meV/atom; a = 3.570 Å
   Al (0.000, 0.000, 0.000): 12 Co at 2.52 Å
   Co (0.500, 0.500, 0.000): 8 Co at 2.52 Å, 4 Al at 2.52 Å
2) P6_3/mmc, 45.4 Å³ per formula unit, energy above the lowest 0 meV/atom; a = 5.047 Å, c = 4.112 Å
   Al (0.667, 0.333, 0.250): 12 Co at 2.52 Å
   Co (0.165, 0.331, 0.250): 8 Co at 2.50–2.54 Å, 4 Al at 2.52 Å


Crystal structures of Co3Al4O12

A) Cm, 191.0 Å³ per formula unit, relative energy 0 meV/atom; a = 9.791 Å, b = 5.656 Å, c = 13.794 Å, β = 90.3 °
   Al: 6 O at 1.83–1.95 Å
   Co: 4 to 6 O at 1.68–2.03 Å
   O: 0 to 2 Co at 1.68–2.03 Å, 1 to 3 Al at 1.83–1.95 Å
B) C2/m, 190.1 Å³ per formula unit, relative energy 12 meV/atom; a = 9.780 Å, b = 5.647 Å, c = 13.765 Å, β = 90.3 °
   Al: 6 O at 1.83–1.95 Å
   Co: 4 O at 1.70–1.95 Å
   O: 1 to 3 Al at 1.83–1.95 Å, 1 Co at 1.70–1.95 Å


Crystal structures of Co3Al5O12 (±3 kcal/mol)

A) Cm, 193.0 Å³ per formula unit, energy above the lowest 0.7 kcal/mol; a = 9.794 Å, b = 5.685 Å, c = 13.866 Å, β = 90.1 °
   Al: 6 O at 1.81–1.97 Å
   Co: 4 to 6 O at 1.78–1.96 Å
   O: 0 to 2 Co at 1.78–1.96 Å, 2 to 3 Al at 1.81–1.97 Å
B) C2/m, 192.5 Å³ per formula unit, energy above the lowest 0.0 kcal/mol; a = 9.807 Å, b = 5.687 Å, c = 13.802 Å, β = 90.2 °
   Al: 6 O at 1.84–1.96 Å
   Co: 4 O at 1.79–1.95 Å
   O: 2 to 3 Al at 1.84–1.96 Å, 1 Co at 1.79–1.95 Å


Crystal structures of Co3B7IO13 (±4 kcal/mol)

A) Pca2_1, 222.2 Å³ per formula unit, energy above the lowest 0.0 kcal/mol; a = 8.577 Å, b = 8.548 Å, c = 12.124 Å
   Co: 4 O at 2.01–2.09 Å, 2 I at 2.78–3.28 Å
   B: 3 to 4 O at 1.37–1.56 Å
   I: 6 Co at 2.78–3.28 Å
   O: 2 to 3 B at 1.37–1.56 Å, 0 to 1 Co at 2.01–2.09 Å

B) Pca2_1, 240.3 Å³ per formula unit, energy above the lowest 133.0 kcal/mol; a = 9.097 Å, b = 8.386 Å, c = 12.601 Å
   Co: 4 to 5 O at 1.87–2.48 Å, 0 to 1 I at 2.79–3.04 Å
   B: 2 to 4 O at 1.31–1.65 Å, 0 to 1 I at 2.19 Å
   I: 1 B at 2.19 Å, 2 Co at 2.79–3.04 Å
   O: 1 to 3 B at 1.31–1.65 Å, 0 to 2 Co at 1.87–2.48 Å

C) F-43c, 219.9 Å³ per formula unit, energy above the lowest 1.5 kcal/mol; a = 12.071 Å
   Co: 4 O at 2.05 Å, 2 I at 3.02 Å
   B: 4 O at 1.43–1.66 Å
   I: 6 Co at 3.02 Å
   O: 2 to 4 B at 1.43–1.66 Å, 0 to 1 Co at 2.05 Å